Crystal structures of NaSbTe2 (computed, from a machine-learned potential, ±3 kJ/mol)

1) Pm, 125.6 Å³ per formula unit, relative energy 3.0 kJ/mol
   Na: 6 Te at 3.12–3.26 Å
   Sb: 3 Te at 2.72–2.92 Å
   Te: 2 Sb at 2.92 Å, 2 Na at 3.19–3.26 Å
   Te: 1 Sb at 2.72 Å, 4 Na at 3.12 Å

2) R-3m, 121.9 Å³ per formula unit, relative energy 0.0 kJ/mol
   Na: 6 Te at 3.20 Å
   Sb: 6 Te at 3.05 Å
   Te: 3 Sb at 3.05 Å, 3 Na at 3.20 Å


XSbTe in P4/nmm (No. 129): X = Th, U, Np and Pu (±4 kJ/mol per atom)

| compound | a (Å) | c (Å) | formation energy from the elements (kJ/mol) |
| --- | --- | --- | --- |
| ThSbTe | 4.387 | 9.062 | −362 |
| USbTe | 4.292 | 9.090 | −279 |
| NpSbTe | 4.279 | 9.140 | −306 |
| PuSbTe | 4.268 | 9.113 | −341 |


Crystal structures of FeSbTe (±0.5 kcal/mol)

a) P2/m, 61.9 Å³ per formula unit, energy above the lowest 3.9 kcal/mol
   Fe: 4 Te at 2.53 Å, 2 Sb at 2.55 Å
   Fe: 2 Te at 2.52 Å, 4 Sb at 2.60 Å
   Sb: 3 Fe at 2.55–2.60 Å, 1 Sb at 2.81 Å
   Te: 3 Fe at 2.52 Å, 1 Te at 2.98 Å
b) P2_1/c, 60.7 Å³ per formula unit, energy above the lowest 0.0 kcal/mol
   Fe: 3 Te at 2.49–2.51 Å, 3 Sb at 2.58–2.61 Å, 1 Fe at 3.03 Å
   Sb: 3 Fe at 2.58–2.61 Å, 1 Te at 2.89 Å
   Te: 3 Fe at 2.49–2.51 Å, 1 Sb at 2.89 Å


Crystal structures of Sb2Te2O9 (±7 meV/atom)

A) P2_1/c, 177.7 Å³ per formula unit, energy above the lowest 100 meV/atom
   Sb: 5 to 6 O at 1.89–2.27 Å
   Te: 3 to 5 O at 1.82–2.36 Å
   O: 0 to 2 Te at 1.82–2.36 Å, 0 to 2 Sb at 1.89–2.27 Å

B) P2_1/c, 179.5 Å³ per formula unit, energy above the lowest 0 meV/atom
   Sb: 6 O at 1.92–2.03 Å
   Te: 3 to 4 O at 1.84–2.39 Å
   O: 0 to 1 Te at 1.84–2.39 Å, 1 to 2 Sb at 1.92–2.03 Å

C) P2_1/c, 182.5 Å³ per formula unit, energy above the lowest 93 meV/atom
   Sb: 4 to 6 O at 1.91–2.17 Å
   Te: 3 to 5 O at 1.82–1.92 Å
   O: 0 to 1 Te at 1.82–1.92 Å, 1 to 2 Sb at 1.91–2.17 Å


Mixtures of solids and their lowest-energy products at 0 K

Sb2Te3 + 2 Tb ⟶ 2 Sb + Tb2Te3   −175 ± 6 kcal/mol
ReCl4 + ScCl3: no products of lower energy found
TlCl3 + YCl3: no products of lower energy found
ZnF2 + Fe: no products of lower energy found
GaN + 2 LaN ⟶ La2GaN3   0 ± 5 kcal/mol
Ca3N2 + NH3 ⟶ 3 CaHN   −42 ± 7 kcal/mol
B2S3 + 2 Ac ⟶ 2 B + Ac2S3   −221 ± 14 kcal/mol
PdI2 + SbI3: no products of lower energy found
LuCl3 + CCl4: no products of lower energy found
Tl2O + H2O: no products of lower energy found


J2TeSe in R3m (No. 160): J = Zn, Cd and Hg (±0.03 eV/atom)

compound  a (Å)  c (Å)   J–Se distance (Å)  formation energy from the elements (eV/atom)
Zn2TeSe   4.152  20.338  2.44               -0.736
Cd2TeSe   4.430  21.724  2.62               -0.623
Hg2TeSe   4.439  21.736  2.63               -0.223